Relaxed crystal structures (computed, ±3 kJ/mol per atom)

Rb2CuBiF6
Space group Fm-3m (No. 225), 40 atoms in the conventional cell
Cell: a = 8.870 Å
Rb ×8 at 0.7500 0.2500 0.7500; neighbours 12 F at 3.14 Å
Cu ×4 at 0.5000 0.0000 0.5000; neighbours 6 F at 2.20 Å
Bi ×4 at 0.0000 0.0000 0.5000; neighbours 6 F at 2.24 Å
F ×24 at 0.7523 0.0000 0.0000; neighbours 1 Cu at 2.20 Å, 1 Bi at 2.24 Å, 4 Rb at 3.14 Å
Volume 174.4 Å³ per formula unit, formation energy -2270 kJ/mol
Same arrangement of atoms: Ba2PrPtO6, Sr2GaSbO6, Ca2ScVO6, K2AgAsBr6

---

Sr3Cu3Y2FeBiO12
Space group P1 (No. 1), 22 atoms in the conventional cell
Cell: a = 5.395 Å, b = 5.396 Å, c = 10.174 Å, α = 104.87 °, β = 90.48 °, γ = 90.11 °
Sr ×1 at 0.9973 0.1788 0.3522; neighbours 9 O at 2.58–2.87 Å
Sr ×1 at 0.9946 0.8256 0.6443; neighbours 9 O at 2.43–2.80 Å
Sr ×1 at 0.4960 0.3284 0.6467; neighbours 9 O at 2.45–2.80 Å
Y ×1 at 0.5018 0.5044 0.0104; neighbours 8 O at 2.31–2.48 Å
Y ×1 at 0.0002 1.0000 0.0011; neighbours 8 O at 2.32–2.43 Å
Fe ×1 at 0.9974 0.4057 0.8064; neighbours 5 O at 1.89–1.95 Å
Cu ×1 at 0.0008 0.5836 0.1704; neighbours 5 O at 1.92–2.30 Å
Cu ×1 at 0.5017 0.0851 0.1702; neighbours 5 O at 1.92–2.31 Å
Cu ×1 at 0.4982 0.9179 0.8327; neighbours 5 O at 1.93–2.30 Å
Bi ×1 at 0.4611 0.7321 0.3843; neighbours 4 O at 2.12–2.89 Å
O ×1 at 0.7565 0.8244 0.1416; neighbours 2 Cu at 1.93 Å, 2 Y at 2.32 Å, 1 Sr at 2.79 Å
O ×1 at 0.2469 0.3140 0.1399; neighbours 2 Cu at 1.93 Å, 2 Y at 2.32 Å, 1 Sr at 2.80 Å
O ×1 at 0.7567 0.3147 0.1417; neighbours 2 Cu at 1.92 Å, 2 Y at 2.32 Å, 1 Sr at 2.75 Å
O ×1 at 0.2507 0.8190 0.1384; neighbours 2 Cu at 1.94 Å, 2 Y at 2.31–2.33 Å, 1 Sr at 2.87 Å, 1 Bi at 2.89 Å
O ×1 at 0.7490 0.6743 0.8529; neighbours 1 Cu at 1.93 Å, 1 Fe at 1.95 Å, 2 Y at 2.41–2.44 Å, 2 Sr at 2.77–2.80 Å
O ×1 at 0.2475 0.1791 0.8492; neighbours 1 Cu at 1.93 Å, 1 Fe at 1.94 Å, 2 Y at 2.43–2.48 Å, 2 Sr at 2.75–2.78 Å
O ×1 at 0.7504 0.1793 0.8518; neighbours 1 Cu at 1.93 Å, 1 Fe at 1.94 Å, 2 Y at 2.41–2.46 Å, 2 Sr at 2.78–2.80 Å
O ×1 at 0.2457 0.6751 0.8502; neighbours 1 Cu at 1.93 Å, 1 Fe at 1.94 Å, 2 Y at 2.42–2.48 Å, 2 Sr at 2.77 Å
O ×1 at 0.4814 0.1312 0.4017; neighbours 1 Bi at 2.12 Å, 1 Cu at 2.31 Å, 3 Sr at 2.45–2.86 Å
O ×1 at 0.0701 0.7177 0.4009; neighbours 1 Bi at 2.12 Å, 1 Cu at 2.30 Å, 3 Sr at 2.43–2.85 Å
O ×1 at 0.9903 0.3155 0.6146; neighbours 1 Fe at 1.89 Å, 5 Sr at 2.58–2.74 Å
O ×1 at 0.5057 0.7941 0.5985; neighbours 1 Bi at 2.13 Å, 1 Cu at 2.30 Å, 4 Sr at 2.67–2.80 Å
Volume 286.3 Å³ per formula unit, formation energy -4994 kJ/mol

---

Sr3Cu3Y2FeBiO12
Space group P1 (No. 1), 44 atoms in the conventional cell
Cell: a = 5.849 Å, b = 9.889 Å, c = 11.284 Å, α = 107.06 °, β = 92.75 °, γ = 91.62 °
Sr ×1 at 0.7804 0.0847 0.5811; neighbours 9 O at 2.57–3.20 Å
Sr ×1 at 0.2887 0.9148 0.4234; neighbours 10 O at 2.54–3.35 Å
Sr ×1 at 0.2107 0.3611 0.7868; neighbours 7 O at 2.43–2.72 Å
Sr ×1 at 0.3057 0.2263 0.2600; neighbours 6 O at 2.37–2.79 Å
Sr ×1 at 0.7715 0.7752 0.7426; neighbours 6 O at 2.34–2.73 Å
Sr ×1 at 0.7715 0.6371 0.2143; neighbours 7 O at 2.43–2.65 Å
Y ×1 at 0.7245 0.2743 0.0210; neighbours 6 O at 2.19–2.44 Å
Y ×1 at 0.2654 0.9937 0.7353; neighbours 5 O at 2.07–2.48 Å
Y ×1 at 0.2180 0.7244 0.9795; neighbours 6 O at 2.21–2.40 Å
Y ×1 at 0.7694 0.0037 0.2671; neighbours 5 O at 2.10–2.43 Å
Fe ×1 at 0.7152 0.4348 0.7663; neighbours 5 O at 1.89–2.09 Å
Fe ×1 at 0.2891 0.5653 0.2299; neighbours 5 O at 1.87–2.07 Å
Cu ×1 at 0.3321 0.0174 0.9989; neighbours 5 O at 1.95–2.22 Å
Cu ×1 at 0.2205 0.3047 0.0344; neighbours 4 O at 1.88–2.01 Å
Cu ×1 at 0.2473 0.2534 0.5164; neighbours 6 O at 1.92–2.42 Å
Cu ×1 at 0.7669 0.7460 0.4814; neighbours 6 O at 1.90–2.43 Å
Cu ×1 at 0.7084 0.6929 0.9693; neighbours 4 O at 1.87–2.06 Å
Cu ×1 at 0.8304 0.9817 0.0041; neighbours 5 O at 1.94–2.27 Å
Bi ×1 at 0.2456 0.6101 0.5195; neighbours 5 O at 2.10–2.92 Å
Bi ×1 at 0.7547 0.3891 0.4738; neighbours 5 O at 2.06–2.69 Å
O ×1 at 0.8559 0.6026 0.5603; neighbours 1 Cu at 1.95 Å, 2 Bi at 2.10–2.35 Å, 1 Sr at 2.34 Å
O ×1 at 0.8032 0.2924 0.8374; neighbours 1 Fe at 1.89 Å, 1 Y at 2.20 Å, 2 Sr at 2.60–3.01 Å
O ×1 at 0.0574 0.1090 0.3767; neighbours 1 Cu at 2.04 Å, 1 Y at 2.10 Å, 3 Sr at 2.48–2.94 Å
O ×1 at 0.6012 0.0982 0.1112; neighbours 2 Cu at 1.97–2.00 Å, 2 Y at 2.37–2.41 Å, 1 Sr at 2.56 Å
O ×1 at 0.9425 0.5882 0.8565; neighbours 1 Fe at 1.99 Å, 1 Cu at 2.01 Å, 1 Y at 2.21 Å, 2 Sr at 2.72 Å
O ×1 at 0.9045 0.8130 0.0985; neighbours 2 Cu at 1.90–2.27 Å, 2 Y at 2.36–2.43 Å, 1 Sr at 2.59 Å
O ×1 at 0.9130 0.3474 0.6259; neighbours 1 Fe at 2.01 Å, 1 Bi at 2.06 Å, 1 Cu at 2.42 Å, 2 Sr at 2.43–2.59 Å
O ×1 at 0.0961 0.6584 0.3624; neighbours 1 Fe at 1.94 Å, 1 Bi at 2.12 Å, 2 Sr at 2.43–2.63 Å, 1 Cu at 2.43 Å
O ×1 at 0.2490 0.1366 0.6258; neighbours 1 Cu at 1.92 Å, 1 Y at 2.13 Å, 4 Sr at 2.45–3.20 Å
O ×1 at 0.0461 0.1424 0.0665; neighbours 3 Cu at 1.94–2.14 Å, 1 Y at 2.44 Å, 1 Sr at 2.51 Å
O ×1 at 0.0225 0.4410 0.1210; neighbours 1 Cu at 1.88 Å, 1 Fe at 2.07 Å, 1 Y at 2.36 Å, 1 Sr at 2.48 Å
O ×1 at 0.0840 0.9015 0.8921; neighbours 2 Cu at 1.95–2.02 Å, 2 Y at 2.38–2.48 Å, 1 Sr at 2.47 Å
O ×1 at 0.0040 0.8729 0.6034; neighbours 1 Cu at 2.02 Å, 1 Y at 2.15 Å, 3 Sr at 2.50–2.80 Å, 1 Bi at 2.92 Å
O ×1 at 0.5202 0.5987 0.3788; neighbours 1 Fe at 2.05 Å, 1 Cu at 2.07 Å, 1 Bi at 2.29 Å, 2 Sr at 2.53–3.35 Å
O ×1 at 0.3661 0.7069 0.1577; neighbours 1 Fe at 1.87 Å, 1 Y at 2.21 Å, 2 Sr at 2.59–3.16 Å
O ×1 at 0.3807 0.1857 0.9070; neighbours 2 Cu at 1.88–2.22 Å, 2 Y at 2.34 Å, 1 Sr at 2.68 Å
O ×1 at 0.4861 0.4111 0.1396; neighbours 1 Cu at 1.98 Å, 1 Fe at 2.00 Å, 1 Y at 2.19 Å, 2 Sr at 2.65–2.79 Å
O ×1 at 0.1559 0.3953 0.4305; neighbours 1 Cu at 2.00 Å, 2 Bi at 2.10–2.42 Å, 1 Sr at 2.37 Å
O ×1 at 0.5250 0.8909 0.6305; neighbours 1 Y at 2.07 Å, 3 Sr at 2.40–2.73 Å, 1 Cu at 2.41 Å
O ×1 at 0.5424 0.1303 0.3945; neighbours 1 Y at 2.15 Å, 1 Cu at 2.39 Å, 3 Sr at 2.42–2.67 Å, 1 Bi at 2.69 Å
O ×1 at 0.4832 0.5585 0.8810; neighbours 1 Cu at 1.87 Å, 1 Fe at 2.09 Å, 1 Y at 2.36 Å, 1 Sr at 2.43 Å
O ×1 at 0.5359 0.8577 0.9353; neighbours 3 Cu at 1.99–2.07 Å, 1 Y at 2.40 Å, 1 Sr at 2.57 Å
O ×1 at 0.4831 0.4046 0.6247; neighbours 1 Fe at 1.99 Å, 1 Cu at 2.07 Å, 1 Bi at 2.36 Å, 1 Sr at 2.60 Å
O ×1 at 0.7262 0.8658 0.3778; neighbours 1 Cu at 1.90 Å, 1 Y at 2.12 Å, 4 Sr at 2.49–3.31 Å
Volume 311.3 Å³ per formula unit, formation energy -4590 kJ/mol

---

Cu4PbFeBiS6
Space group Pmc2_1 (No. 26), 26 atoms in the conventional cell
Cell: a = 3.868 Å, b = 10.775 Å, c = 11.911 Å
Fe ×2 at 0.5000 0.7063 0.1809; neighbours 4 S at 2.26–2.31 Å
Cu ×2 at 0.0000 0.9803 0.7726; neighbours 4 S at 2.28–2.33 Å
Cu ×2 at 0.5000 0.5186 0.5742; neighbours 4 S at 2.33–2.40 Å
Cu ×2 at 0.0000 0.6199 0.3422; neighbours 4 S at 2.32–2.39 Å
Cu ×2 at 0.0000 0.7856 0.0353; neighbours 4 S at 2.28–2.38 Å
Bi ×2 at 0.5000 0.8496 0.4937; neighbours 5 S at 2.58–3.03 Å
Pb ×2 at 0.0000 0.6904 0.7718; neighbours 7 S at 2.86–3.26 Å
S ×2 at 0.0000 0.8072 0.2345; neighbours 2 Fe at 2.31 Å, 3 Cu at 2.33–2.39 Å
S ×2 at 0.0000 0.9823 0.9641; neighbours 2 Cu at 2.28 Å, 2 Bi at 2.67 Å
S ×2 at 0.5000 0.5224 0.2721; neighbours 1 Fe at 2.26 Å, 3 Cu at 2.35–2.40 Å, 2 Pb at 3.00 Å
S ×2 at 0.5000 0.6779 0.9921; neighbours 1 Fe at 2.27 Å, 3 Cu at 2.31–2.33 Å, 2 Pb at 3.26 Å
S ×2 at 0.5000 0.8857 0.7074; neighbours 2 Cu at 2.32 Å, 1 Bi at 2.58 Å, 2 Pb at 2.96 Å
S ×2 at 0.0000 0.6378 0.5361; neighbours 3 Cu at 2.32–2.37 Å, 1 Pb at 2.86 Å, 2 Bi at 3.03 Å
Volume 248.2 Å³ per formula unit, formation energy -480 kJ/mol

---

Sr3Cu2HgLaBiO10
Space group P1 (No. 1), 18 atoms in the conventional cell
Cell: a = 5.348 Å, b = 5.353 Å, c = 9.520 Å, α = 106.04 °, β = 106.11 °, γ = 90.11 °
Sr ×1 at 0.6490 0.1526 0.2965; neighbours 9 O at 2.63–2.78 Å
Sr ×1 at 0.1485 0.6473 0.2905; neighbours 9 O at 2.60–2.77 Å
Sr ×1 at 0.8549 0.3519 0.7059; neighbours 9 O at 2.58–2.78 Å
La ×1 at 0.3442 0.8502 0.6970; neighbours 9 O at 2.49–2.86 Å
Cu ×1 at 0.2496 0.2504 0.4964; neighbours 6 O at 1.89–2.32 Å
Cu ×1 at 0.7491 0.7508 0.4969; neighbours 6 O at 1.89–2.36 Å
Hg ×1 at 0.0151 0.0131 0.0018; neighbours 6 O at 2.04–2.74 Å
Bi ×1 at 0.5381 0.5374 0.0012; neighbours 4 O at 2.04–2.14 Å
O ×1 at 0.1279 0.1275 0.2352; neighbours 1 Hg at 2.04 Å, 1 Cu at 2.29 Å, 4 Sr at 2.68–2.78 Å
O ×1 at 0.6119 0.6176 0.2417; neighbours 1 Bi at 2.13 Å, 1 Cu at 2.24 Å, 4 Sr at 2.64–2.77 Å
O ×1 at 0.3699 0.3657 0.7607; neighbours 1 Bi at 2.14 Å, 1 Cu at 2.32 Å, 2 La at 2.65–2.82 Å, 2 Sr at 2.65–2.78 Å
O ×1 at 0.9015 0.8910 0.7665; neighbours 1 Hg at 2.06 Å, 1 Cu at 2.36 Å, 2 La at 2.62–2.86 Å, 2 Sr at 2.68–2.78 Å
O ×1 at 0.5071 0.9145 0.9879; neighbours 1 Bi at 2.06 Å, 1 La at 2.58 Å, 2 Hg at 2.72 Å, 1 Sr at 2.74 Å
O ×1 at 0.9173 0.5088 0.9989; neighbours 1 Bi at 2.04 Å, 2 Sr at 2.60 Å, 2 Hg at 2.71–2.74 Å
O ×1 at 0.5027 0.5117 0.5114; neighbours 2 Cu at 1.89 Å, 1 La at 2.49 Å, 3 Sr at 2.58–2.69 Å
O ×1 at 0.0047 0.9986 0.5000; neighbours 2 Cu at 1.89 Å, 1 La at 2.53 Å, 3 Sr at 2.62 Å
O ×1 at 0.0077 0.5088 0.5050; neighbours 2 Cu at 1.90 Å, 1 La at 2.50 Å, 3 Sr at 2.60–2.65 Å
O ×1 at 0.5009 0.0021 0.5064; neighbours 2 Cu at 1.89 Å, 1 La at 2.51 Å, 3 Sr at 2.59–2.66 Å
Volume 250.7 Å³ per formula unit, formation energy -3509 kJ/mol

---

Sr2Cu2HoBi2O8
Space group C2/m (No. 12), 30 atoms in the conventional cell
Cell: a = 29.935 Å, b = 3.796 Å, c = 3.798 Å, β = 94.73 °
Sr ×4 at 0.3865 0.5000 0.9280; neighbours 9 O at 2.57–2.78 Å
Ho ×2 at 0.0000 0.0000 0.0000; neighbours 8 O at 2.38 Å
Cu ×4 at 0.0524 0.5000 0.5336; neighbours 5 O at 1.90–2.43 Å
Bi ×4 at 0.2034 0.5000 0.6926; neighbours 3 O at 2.09–2.24 Å
O ×4 at 0.4516 0.0000 0.9691; neighbours 2 Cu at 1.90 Å, 2 Ho at 2.38 Å, 2 Sr at 2.72 Å
O ×4 at 0.4517 0.5000 0.4684; neighbours 2 Cu at 1.90 Å, 2 Ho at 2.38 Å, 2 Sr at 2.71 Å
O ×4 at 0.3019 0.5000 0.9984; neighbours 2 Bi at 2.24 Å, 1 Sr at 2.57 Å
O ×4 at 0.1340 0.5000 0.5750; neighbours 1 Bi at 2.09 Å, 1 Cu at 2.43 Å, 4 Sr at 2.73–2.78 Å
Volume 215.1 Å³ per formula unit, formation energy -2941 kJ/mol

Crystal structures of CuBiO2 (±7 meV/atom)

A) Immm, 65.5 Å³ per formula unit, relative energy 50 meV/atom; a = 4.005 Å, b = 5.877 Å, c = 11.134 Å
   Cu (0.500, 0.278, 0.000): 2 O at 1.83 Å
   Bi (0.500, 0.500, 0.697): 6 O at 2.15–2.50 Å
   O (0.500, 0.248, 0.837): 1 Cu at 1.83 Å, 3 Bi at 2.15–2.50 Å

B) P2_1/m, 64.4 Å³ per formula unit, relative energy 0 meV/atom; a = 6.096 Å, b = 3.539 Å, c = 6.682 Å, β = 116.7 °
   Cu (0.861, 0.250, 0.331): 2 O at 1.83 Å
   Bi (0.693, 0.250, 0.763): 6 O at 2.12–2.79 Å
   O (0.068, 0.250, 0.200): 1 Cu at 1.83 Å, 3 Bi at 2.23–2.79 Å
   O (0.382, 0.750, 0.580): 1 Cu at 1.83 Å, 3 Bi at 2.12–2.48 Å